# Sn–Cl compounds (computed, ±0.03 eV per atom of the compound)

compound  Cl per Sn  formation energy per Sn (eV)  formation energy per Cl (eV)
SnCl2     2.00       -3.46                         -1.73
SnCl4     4.00       -5.67                         -1.42

SnCl2 + Cl2 → SnCl4: -2.21 ± 0.1 eV, or -1.11 per Cl

* * *

# Sn–I compounds (±3 kJ/mol per atom of the compound)

compound  I per Sn  formation energy per Sn (kJ/mol)  formation energy per I (kJ/mol)
SnI2      2.00      -150                              -75
SnI4      4.00      -204                              -51

SnI2 + I2 → SnI4: -54 ± 10 kJ/mol, or -27 per I

* * *

# Sr–N compounds (±0.05 eV per atom of the compound)

compound  N per Sr  formation energy per Sr (eV)  formation energy per N (eV)
Sr2N      0.50      −0.91                         −1.83
Sr3N2     0.67      −0.99                         −1.48
SrN       1.00      −1.11                         −1.11
SrN2      2.00      −1.34                         −0.67

6 Sr2N + N2 → 4 Sr3N2: −0.90 ± 1.7 eV, or −0.45 per N
2 Sr3N2 + N2 → 6 SrN: −0.71 ± 1 eV, or −0.36 per N

* * *

# Ta–O compounds (±0.03 eV per atom of the compound)

compound	O per Ta	formation energy per Ta (eV)	formation energy per O (eV)
Ta6O	0.17	-0.73	-4.40
Ta2O5	2.50	-10.74	-4.30

* * *

# Ta–Te compounds (±3 kJ/mol per atom of the compound)

- Ta2Te3: Te per Ta 1.50, formation energy per Ta -114 kJ/mol, formation energy per Te -76 kJ/mol
- TaTe2: Te per Ta 2.00, formation energy per Ta -138 kJ/mol, formation energy per Te -69 kJ/mol
- TaTe4: Te per Ta 4.00, formation energy per Ta -158 kJ/mol, formation energy per Te -39 kJ/mol

TaTe2 + 2 Te → TaTe4: -20 ± 18 kJ/mol, or -10 per Te

* * *

# Ta–Br compounds (±0.7 kcal/mol per atom of the compound)

compound: Ta3Br7, Ta2Br5, TaBr5
Br per Ta: 2.33, 2.50, 5.00
formation energy per Ta (kcal/mol): -78, -83, -139
formation energy per Br (kcal/mol): -33, -33, -28

4 Ta3Br7 + Br2 -> 6 Ta2Br5: -57 ± 18 kcal/mol, or -29 per Br
2 Ta2Br5 + 5 Br2 → 4 TaBr5: -224 ± 11 kcal/mol, or -22 per Br